# Relaxed crystal structures (computed, ±1.5 kcal/mol per atom)

Th5Sn3
Space group P6_3/mcm (No. 193), 16 atoms in the conventional cell
Cell: a = 9.350 Å, c = 6.420 Å
Th ×4 at 0.3333 0.6667 0.0000; neighbours 8 Th at 3.21–3.91 Å, 6 Sn at 3.31 Å
Th ×6 at 0.2514 0.0000 0.2500; neighbours 5 Sn at 3.19–3.46 Å, 10 Th at 3.91–4.07 Å
Sn ×6 at 0.6110 0.0000 0.2500; neighbours 9 Th at 3.19–3.46 Å
Volume 243.0 Å³ per formula unit, formation energy -125 kcal/mol

LiNb8O10
Space group I4_1/amd (No. 141), 76 atoms in the conventional cell, origin choice 2
Cell: a = 6.053 Å, c = 25.262 Å
Li ×4 at 0.0000 0.2500 0.3750; neighbours 4 O at 1.94 Å
Nb ×16 at 0.7453 0.7500 0.1743; neighbours 5 O at 2.06–2.21 Å, 4 Nb at 2.85 Å
Nb ×16 at 0.7561 0.7500 0.0011; neighbours 4 O at 2.12–2.17 Å, 4 Nb at 2.85 Å
O ×16 at 0.7711 0.7500 0.0871; neighbours 4 Nb at 2.09–2.21 Å
O ×16 at 0.0000 0.5171 0.3327; neighbours 1 Li at 1.94 Å, 3 Nb at 2.06–2.12 Å
O ×8 at 0.2500 0.2500 0.2500; neighbours 4 Nb at 2.17 Å
Volume 231.4 Å³ per formula unit, formation energy -1002 kcal/mol

CaEr4B30
Space group P4/mmm (No. 123), 35 atoms in the conventional cell
Cell: a = 4.084 Å, c = 20.418 Å
Ca ×1 at 0.0000 0.0000 0.0000; neighbours 24 B at 3.00 Å, 4 Ca at 4.08 Å, 2 Er at 4.15 Å
Er ×2 at 0.0000 0.0000 0.2033; neighbours 24 B at 2.96–3.03 Å, 5 Er at 3.94–4.08 Å, 1 Ca at 4.15 Å
Er ×2 at 0.0000 0.0000 0.3965; neighbours 24 B at 2.94–3.05 Å, 6 Er at 3.94–4.23 Å
B ×2 at 0.5000 0.5000 0.1609; neighbours 5 B at 1.62–1.73 Å, 4 Er at 3.01 Å
B ×2 at 0.5000 0.5000 0.3608; neighbours 5 B at 1.62–1.74 Å, 4 Er at 2.98 Å
B ×2 at 0.5000 0.5000 0.5599; neighbours 5 B at 1.62–1.73 Å, 4 Er at 3.02 Å
B ×2 at 0.5000 0.5000 0.7597; neighbours 5 B at 1.62–1.74 Å, 4 Er at 2.98 Å
B ×2 at 0.5000 0.5000 0.9594; neighbours 5 B at 1.66–1.74 Å, 4 Ca at 3.00 Å
B ×8 at 0.5000 0.1999 0.1011; neighbours 5 B at 1.63–1.74 Å, 2 Ca at 3.02 Å, 2 Er at 3.03 Å
B ×8 at 0.5000 0.1984 0.3005; neighbours 5 B at 1.62–1.74 Å, 4 Er at 2.94–2.96 Å
B ×4 at 0.5000 0.1989 0.5000; neighbours 5 B at 1.62–1.74 Å, 4 Er at 3.05 Å
Volume 340.6 Å³ per formula unit, formation energy -323 kcal/mol

Ag6MgCr2Cl2O8
Space group C2 (No. 5), 38 atoms in the conventional cell
Cell: a = 10.123 Å, b = 10.425 Å, c = 5.588 Å, β = 97.79 °
Mg ×2 at 0.0000 0.9880 0.5000; neighbours 4 O at 2.02 Å, 2 Cl at 2.76 Å
Cr ×2 at 0.5000 0.7552 0.5000; neighbours 4 O at 1.68–1.76 Å
Cr ×2 at 0.0000 0.7279 0.5000; neighbours 4 O at 1.69–1.74 Å
Ag ×4 at 0.7958 0.5012 0.4573; neighbours 4 O at 2.30–2.59 Å, 1 Cl at 2.56 Å
Ag ×4 at 0.7996 0.7485 0.9358; neighbours 3 O at 2.34–2.48 Å, 2 Cl at 2.75–2.85 Å
Ag ×2 at 0.5000 0.9850 0.0000; neighbours 4 O at 2.43 Å, 2 Cl at 2.92 Å
Ag ×2 at 0.5000 0.6388 0.0000; neighbours 2 O at 2.21 Å, 2 Cl at 2.82 Å
Cl ×4 at 0.7889 0.9897 0.1324; neighbours 5 Ag at 2.56–2.92 Å, 1 Mg at 2.76 Å
O ×4 at 0.5980 0.6391 0.3776; neighbours 1 Cr at 1.76 Å, 1 Mg at 2.03 Å, 2 Ag at 2.21–2.46 Å
O ×4 at 0.1009 0.8388 0.3801; neighbours 1 Cr at 1.74 Å, 1 Mg at 2.02 Å, 2 Ag at 2.34–2.59 Å
O ×4 at 0.4109 0.8388 0.2772; neighbours 1 Cr at 1.68 Å, 3 Ag at 2.36–2.48 Å
O ×4 at 0.9195 0.6438 0.2666; neighbours 1 Cr at 1.69 Å, 3 Ag at 2.30–2.44 Å
Volume 292.2 Å³ per formula unit, formation energy -477 kcal/mol

Fe3Al2Si4
Space group Cmcm (No. 63), 36 atoms in the conventional cell
Cell: a = 3.632 Å, b = 12.222 Å, c = 10.071 Å
Al ×8 at 0.5000 0.0570 0.8914; neighbours 4 Fe at 2.53–2.62 Å, 5 Si at 2.54–2.85 Å, 2 Al at 2.59–2.85 Å
Fe ×8 at 0.5000 0.1496 0.3744; neighbours 7 Si at 2.33–2.54 Å, 2 Fe at 2.50–2.78 Å, 2 Al at 2.53–2.62 Å
Fe ×4 at 0.5000 0.3529 0.2500; neighbours 5 Si at 2.28–2.40 Å, 4 Al at 2.56 Å, 2 Fe at 2.78 Å
Si ×8 at 0.5000 0.3194 0.4851; neighbours 4 Fe at 2.33–2.40 Å, 2 Si at 2.50 Å, 2 Al at 2.54 Å
Si ×4 at 0.0000 0.0460 0.2500; neighbours 5 Fe at 2.36–2.54 Å, 1 Si at 2.38 Å, 4 Al at 2.63 Å
Si ×4 at 0.0000 0.2406 0.2500; neighbours 6 Fe at 2.28–2.47 Å, 1 Si at 2.38 Å, 2 Al at 2.85 Å
Volume 111.8 Å³ per formula unit, formation energy -69 kcal/mol

Na4ZnZr3Si3S3O24
Space group P1 (No. 1), 114 atoms in the conventional cell
Cell: a = 8.895 Å, b = 8.910 Å, c = 22.682 Å, α = 90.17 °, β = 90.18 °, γ = 119.94 °
Na: neighbours 5 to 8 O at 2.21–3.00 Å
Zr: neighbours 6 O at 1.89–2.29 Å
Zn: neighbours 5 to 6 O at 1.91–2.35 Å
Si: neighbours 4 O at 1.56–1.67 Å
S: neighbours 4 O at 1.43–1.50 Å
O: neighbours 0 to 1 Si at 1.56–1.67 Å, 0 to 1 Zn at 1.91–2.35 Å, 0 to 3 Na at 2.21–3.00 Å, 0 to 1 S at 1.43–1.50 Å, 0 to 1 Zr at 1.89–2.29 Å
Volume 519.3 Å³ per formula unit, formation energy -2268 kcal/mol

MgTbRh2
Space group Fm-3m (No. 225), 16 atoms in the conventional cell
Cell: a = 6.511 Å
Tb ×4 at 0.5000 0.5000 0.5000; neighbours 8 Rh at 2.82 Å, 6 Mg at 3.26 Å, 12 Tb at 4.60 Å
Mg ×4 at 0.0000 0.5000 0.5000; neighbours 8 Rh at 2.82 Å, 6 Tb at 3.26 Å
Rh ×8 at 0.2500 0.2500 0.7500; neighbours 4 Mg at 2.82 Å, 4 Tb at 2.82 Å, 6 Rh at 3.26 Å
Volume 69.0 Å³ per formula unit, formation energy -61 kcal/mol

Na2ZnH4Ge2O8
Space group Pbcn (No. 60), 136 atoms in the conventional cell
Cell: a = 12.962 Å, b = 8.690 Å, c = 12.861 Å
Na ×8 at 0.1484 0.7437 0.8749; neighbours 6 O at 2.37–2.51 Å
Na ×4 at 0.0000 0.0000 0.0000; neighbours 6 O at 2.37–2.53 Å
Na ×4 at 0.0000 0.4916 0.7500; neighbours 6 O at 2.36–2.51 Å
Zn ×8 at 0.2508 0.8765 0.6268; neighbours 4 O at 1.95 Å
Ge ×8 at 0.3783 0.8736 0.0006; neighbours 4 O at 1.72–1.79 Å
Ge ×8 at 0.1204 0.1190 0.7513; neighbours 4 O at 1.72–1.79 Å
H ×8 at 0.1698 0.0876 0.9200; neighbours 1 O at 0.99 Å
H ×8 at 0.3305 0.9028 0.8318; neighbours 1 O at 0.99 Å
H ×8 at 0.5462 0.8420 0.9557; neighbours 1 O at 0.99 Å
H ×8 at 0.0419 0.8331 0.7072; neighbours 1 O at 0.98 Å
O ×8 at 0.1314 0.0194 0.8725; neighbours 1 H at 0.99 Å, 1 Ge at 1.79 Å, 2 Na at 2.37–2.41 Å
O ×8 at 0.3690 0.9717 0.8790; neighbours 1 H at 0.99 Å, 1 Ge at 1.79 Å, 2 Na at 2.37 Å
O ×8 at 0.5006 0.7791 0.0000; neighbours 1 H at 0.99 Å, 1 Ge at 1.79 Å, 2 Na at 2.43–2.51 Å
O ×8 at 0.1201 0.9816 0.6546; neighbours 1 Ge at 1.72 Å, 1 Zn at 1.96 Å, 1 Na at 2.53 Å
O ×4 at 0.0000 0.2153 0.7500; neighbours 2 Ge at 1.77 Å, 1 Na at 2.40 Å
O ×8 at 0.3775 0.0093 0.0984; neighbours 1 Ge at 1.72 Å, 1 Zn at 1.95 Å, 1 Na at 2.51 Å
O ×8 at 0.2829 0.7353 0.0002; neighbours 1 Ge at 1.72 Å, 1 Zn at 1.95 Å, 1 Na at 2.38 Å
O ×8 at 0.2846 0.7581 0.7511; neighbours 1 Ge at 1.73 Å, 1 Zn at 1.95 Å, 1 Na at 2.38 Å
O ×4 at 0.0000 0.7630 0.7500; neighbours 2 H at 0.98 Å, 3 Na at 2.36–2.51 Å
Volume 181.1 Å³ per formula unit, formation energy -678 kcal/mol